## Relaxed crystal structure (computed, machine-learned potential, ±0.03 eV per atom)

K2AgScF6
Space group Fm-3m (No. 225), 40 atoms in the conventional cell
Cell: a = 8.718 Å
K ×8 at 0.2500 0.7500 0.2500
Sc ×4 at 0.5000 0.0000 0.0000
Ag ×4 at 0.5000 0.0000 0.5000
F ×24 at 0.5000 0.0000 0.2288
Volume 165.6 Å³ per formula unit, formation energy -31.55 eV per formula unit